Relaxed crystal structures (calculated, ±3 kJ/mol per atom)

### VW2O8
Space group P-1 (No. 2), 11 atoms in the conventional cell
Cell: a = 4.783 Å, b = 5.125 Å, c = 6.372 Å, α = 68.37 °, β = 88.85 °, γ = 75.71 °
V ×1 at 0.5000 0.0000 0.0000
W ×2 at 0.7586 0.5299 0.8100
O ×2 at 0.8546 0.7387 0.5599
O ×2 at 0.6254 0.2588 0.7460
O ×2 at 0.8697 0.7144 0.0308
O ×2 at 0.5953 0.2324 0.1559
Volume 140.3 Å³ per formula unit, formation energy -2291 kJ/mol

---

### VWO4
Space group Pbcn (No. 60), 24 atoms in the conventional cell
Cell: a = 4.493 Å, b = 11.464 Å, c = 4.843 Å
V ×4 at 0.0000 0.4370 0.7500
W ×4 at 0.5000 0.3225 0.2500
O ×8 at 0.2642 0.1944 0.0690
O ×8 at 0.2486 0.0648 0.5881
Volume 62.4 Å³ per formula unit, formation energy -1326 kJ/mol

---

### YV3O6
Space group P-3m1 (No. 164), 40 atoms in the conventional cell
Cell: a = 6.179 Å, c = 14.771 Å
Y ×2 at 0.3333 0.6667 0.0614
Y ×2 at 0.0000 0.0000 0.3706
V ×6 at 0.1707 0.3415 0.8330
V ×3 at 0.5000 0.0000 0.5000
V ×1 at 0.0000 0.0000 0.0000
V ×2 at 0.6667 0.3333 0.3256
O ×2 at 0.3333 0.6667 0.9152
O ×2 at 0.0000 0.0000 0.2309
O ×2 at 0.6667 0.3333 0.5603
O ×6 at 0.2823 0.1412 0.9123
O ×6 at 0.9555 0.4777 0.2357
O ×6 at 0.6236 0.8118 0.5818
Volume 122.1 Å³ per formula unit, formation energy -2681 kJ/mol
Same arrangement of atoms: Ni3AlO6, YCr3O6

---

### YVO3
Space group P6_3mc (No. 186), 10 atoms in the conventional cell
Cell: a = 3.496 Å, c = 11.884 Å
Y ×2 at 0.0000 0.0000 0.9905
V ×2 at 0.3333 0.6667 0.2462
O ×2 at 0.6667 0.3333 0.9155
O ×2 at 0.3333 0.6667 0.0865
O ×2 at 0.0000 0.0000 0.7613
Volume 62.9 Å³ per formula unit, formation energy -1535 kJ/mol